## Relaxed crystal structures (computed, from a machine-learned potential, ±0.03 eV per atom)

### Li2NiSi2O6
Space group Cc (No. 9), 44 atoms in the conventional cell
Cell: a = 5.786 Å, b = 9.499 Å, c = 8.973 Å, β = 90.97 °
Li ×4; neighbours 5 O at 2.07–2.44 Å
Li ×4; neighbours 4 O at 1.88–2.24 Å
Si ×4; neighbours 4 O at 1.61–1.65 Å
Si ×4; neighbours 4 O at 1.60–1.66 Å
Ni ×4; neighbours 4 O at 1.95–1.99 Å
O ×4; neighbours 2 Si at 1.65 Å, 1 Li at 2.19 Å
O ×4; neighbours 2 Si at 1.61 Å
O ×4; neighbours 1 Si at 1.62 Å, 1 Ni at 1.98 Å, 2 Li at 1.98–2.09 Å
O ×4; neighbours 1 Si at 1.61 Å, 2 Li at 1.88–2.08 Å, 1 Ni at 1.99 Å
O ×4; neighbours 1 Si at 1.61 Å, 1 Ni at 1.99 Å, 2 Li at 2.07–2.24 Å
O ×4; neighbours 1 Si at 1.60 Å, 2 Li at 1.89–2.44 Å, 1 Ni at 1.95 Å
Volume 123.3 Å³ per formula unit, formation energy -28.31 eV per formula unit

### Li2NiSi3O8
Space group P4_332 (No. 212), 56 atoms in the conventional cell
Cell: a = 7.823 Å
Li ×8; neighbours 4 O at 1.88–1.92 Å
Si ×12; neighbours 6 O at 1.75–1.83 Å
Ni ×4; neighbours 6 O at 2.05 Å
O ×24; neighbours 2 Si at 1.75–1.78 Å, 1 Li at 1.92 Å, 1 Ni at 2.05 Å
O ×8; neighbours 3 Si at 1.83 Å, 1 Li at 1.88 Å
Volume 119.7 Å³ per formula unit, formation energy -38.06 eV per formula unit

### Li2Ni5Si4O14
Space group P-1 (No. 2), 50 atoms in the conventional cell
Cell: a = 5.324 Å, b = 7.287 Å, c = 14.183 Å, α = 85.14 °, β = 79.84 °, γ = 75.81 °
Li ×2; neighbours 5 O at 1.92–2.34 Å
Li ×2; neighbours 5 O at 1.96–2.30 Å
Si ×2; neighbours 4 O at 1.60–1.65 Å
Si ×2; neighbours 4 O at 1.61–1.64 Å
Si ×2; neighbours 4 O at 1.61–1.65 Å
Si ×2; neighbours 4 O at 1.61–1.66 Å
Ni ×1; neighbours 4 O at 1.93–2.04 Å
Ni ×1; neighbours 4 O at 1.97 Å
Ni ×2; neighbours 5 O at 1.93–2.12 Å
Ni ×2; neighbours 4 O at 1.93–2.02 Å
Ni ×2; neighbours 5 O at 2.00–2.07 Å
Ni ×2; neighbours 5 O at 1.97–2.06 Å
O ×2; neighbours 1 Si at 1.61 Å, 1 Ni at 1.93 Å, 2 Li at 1.96–2.34 Å
O ×2; neighbours 1 Si at 1.61 Å, 2 Li at 1.92–2.14 Å, 1 Ni at 1.93 Å
O ×2; neighbours 1 Si at 1.60 Å, 2 Ni at 1.99–2.00 Å
O ×2; neighbours 1 Si at 1.62 Å, 2 Ni at 1.98–2.02 Å
O ×2; neighbours 2 Si at 1.64 Å, 1 Li at 2.07 Å
O ×2; neighbours 2 Si at 1.63–1.66 Å, 1 Li at 2.30 Å
O ×2; neighbours 1 Si at 1.63 Å, 2 Ni at 2.00–2.04 Å, 1 Li at 2.05 Å
O ×2; neighbours 1 Si at 1.64 Å, 2 Ni at 1.99–2.06 Å, 1 Li at 2.14 Å
O ×2; neighbours 1 Si at 1.63 Å, 2 Ni at 1.97–2.06 Å, 1 Li at 2.04 Å
O ×2; neighbours 1 Si at 1.64 Å, 2 Ni at 1.93–2.02 Å, 1 Li at 2.14 Å
O ×2; neighbours 1 Si at 1.62 Å, 2 Ni at 2.04–2.06 Å
O ×2; neighbours 1 Si at 1.61 Å, 2 Ni at 2.01 Å
O ×2; neighbours 1 Si at 1.61 Å, 2 Ni at 1.97–1.99 Å
O ×2; neighbours 1 Si at 1.65 Å, 3 Ni at 2.04–2.12 Å
Volume 262.3 Å³ per formula unit, formation energy -56.66 eV per formula unit

### Li9Ni5Si2O16
Space group P-1 (No. 2), 32 atoms in the conventional cell
Cell: a = 4.835 Å, b = 4.959 Å, c = 10.955 Å, α = 80.98 °, β = 85.46 °, γ = 80.00 °
Li ×2; neighbours 6 O at 1.99–2.16 Å
Li ×2; neighbours 6 O at 1.99–2.19 Å
Li ×2; neighbours 6 O at 1.95–2.28 Å
Li ×2; neighbours 6 O at 1.98–2.25 Å
Li ×1; neighbours 6 O at 2.01–2.04 Å
Si ×2; neighbours 6 O at 1.78–1.81 Å
Ni ×2; neighbours 6 O at 1.87–1.89 Å
Ni ×2; neighbours 6 O at 1.99–2.08 Å
Ni ×1; neighbours 6 O at 1.87–2.01 Å
O ×2; neighbours 1 Si at 1.78 Å, 1 Ni at 1.89 Å, 4 Li at 2.01–2.13 Å
O ×2; neighbours 1 Si at 1.80 Å, 1 Ni at 1.89 Å, 4 Li at 2.00–2.13 Å
O ×2; neighbours 3 Ni at 1.87–2.01 Å, 3 Li at 1.95–2.25 Å
O ×2; neighbours 1 Si at 1.81 Å, 2 Ni at 1.87–2.06 Å, 3 Li at 1.99–2.28 Å
O ×2; neighbours 1 Si at 1.81 Å, 2 Ni at 1.88–2.08 Å, 3 Li at 1.99–2.22 Å
O ×2; neighbours 3 Ni at 1.87–2.02 Å, 3 Li at 1.99–2.06 Å
O ×2; neighbours 3 Ni at 1.87–2.01 Å, 3 Li at 1.98–2.23 Å
O ×2; neighbours 2 Si at 1.78 Å, 4 Li at 2.00–2.18 Å
Volume 255.1 Å³ per formula unit, formation energy -64.39 eV per formula unit